# Crystal structure (computed, from a machine-learned potential, ±0.7 kcal/mol per atom)

P4N6O
Space group Pnnm (No. 58), 22 atoms in the conventional cell
Cell: a = 6.077 Å, b = 6.834 Å, c = 6.824 Å
P ×4 at 0.0000 0.0000 0.3144; neighbours 4 N at 1.56–1.69 Å, 1 P at 2.53 Å
P ×4 at 0.2943 0.8599 0.0000; neighbours 3 N at 1.56–1.65 Å, 1 O at 1.57 Å
N ×8 at 0.1753 0.8783 0.2016; neighbours 2 P at 1.56 Å
N ×4 at 0.3977 0.6367 0.0000; neighbours 3 P at 1.65–1.69 Å
O ×2 at 0.5000 0.0000 0.0000; neighbours 2 P at 1.57 Å
Volume 141.7 Å³ per formula unit, formation energy -147 kcal/mol